Crystal structure (computed, ±5 kJ/mol per atom)

Sm5Sn4
Space group Pnma (No. 62), 36 atoms in the conventional cell
Cell: a = 7.978 Å, b = 15.664 Å, c = 8.300 Å
Sm ×8 at 0.6643 0.1242 0.1692
Sm ×8 at 0.5032 0.0939 0.6815
Sm ×4 at 0.8364 0.2500 0.5005
Sn ×8 at 0.6760 0.9597 0.9648
Sn ×4 at 0.4659 0.2500 0.3922
Sn ×4 at 0.7061 0.2500 0.8560
Volume 259.3 Å³ per formula unit, formation energy -801 kJ/mol